Relaxed crystal structure (calculated, from a machine-learned potential, ±0.03 eV/atom)

### K2CeNb5O15
Space group P2_1 (No. 4), 46 atoms in the conventional cell
Cell: a = 3.923 Å, b = 12.575 Å, c = 12.530 Å, β = 90.05 °
K ×2 at 0.4841 0.3367 0.9281; neighbours 12 O at 2.77–3.39 Å
K ×2 at 0.4894 0.6793 0.5857; neighbours 12 O at 2.77–3.40 Å
Ce ×2 at 0.4997 0.0051 0.7499; neighbours 12 O at 2.51–2.81 Å
Nb ×2 at 0.9815 0.0830 0.9635; neighbours 6 O at 1.87–2.13 Å
Nb ×2 at 0.9746 0.2929 0.1774; neighbours 6 O at 1.87–2.07 Å
Nb ×2 at 0.9957 0.7192 0.3270; neighbours 6 O at 1.83–2.15 Å
Nb ×2 at 0.9777 0.9294 0.5329; neighbours 6 O at 1.85–2.11 Å
Nb ×2 at 0.0546 0.0041 0.2433; neighbours 6 O at 1.80–2.13 Å
O ×2 at 0.0032 0.1275 0.8108; neighbours 2 Nb at 1.99–2.08 Å, 2 Ce at 2.60–2.62 Å
O ×2 at 0.5021 0.5730 0.0577; neighbours 2 Nb at 1.92–2.05 Å, 1 Ce at 2.56 Å, 2 K at 3.32–3.39 Å
O ×2 at 0.9994 0.0009 0.4043; neighbours 2 Nb at 1.85–2.03 Å, 2 K at 2.95–3.01 Å
O ×2 at 0.0019 0.8595 0.6854; neighbours 2 Nb at 1.91–2.11 Å, 2 Ce at 2.79 Å, 2 K at 3.22–3.28 Å
O ×2 at 0.0009 0.0568 0.6200; neighbours 2 Nb at 1.94–2.15 Å, 2 Ce at 2.63 Å
O ×2 at 0.9947 0.4959 0.9109; neighbours 2 Nb at 1.92–1.94 Å, 2 K at 2.78–2.84 Å
O ×2 at 0.5014 0.1902 0.6742; neighbours 2 Nb at 1.98–2.01 Å, 1 Ce at 2.51 Å, 1 K at 3.26 Å
O ×2 at 0.5019 0.8017 0.8277; neighbours 2 Nb at 1.87–2.06 Å, 1 Ce at 2.74 Å, 2 K at 3.09–3.40 Å
O ×2 at 0.9909 0.6539 0.7507; neighbours 2 Nb at 1.89–1.97 Å, 2 K at 2.86 Å
O ×2 at 0.0056 0.4355 0.1192; neighbours 2 Nb at 1.94–2.13 Å, 2 Ce at 2.69–2.72 Å, 2 K at 3.29–3.38 Å
O ×2 at 0.9966 0.2158 0.0315; neighbours 2 Nb at 1.87–2.07 Å, 2 K at 2.77–2.83 Å
O ×2 at 0.5130 0.9949 0.2473; neighbours 2 Nb at 1.80–2.13 Å, 2 K at 2.96–3.12 Å
O ×2 at 0.5020 0.4217 0.4446; neighbours 2 Nb at 1.91–2.06 Å, 1 Ce at 2.65 Å, 1 K at 3.07 Å
O ×2 at 0.0016 0.8403 0.2456; neighbours 2 Nb at 1.83–2.07 Å, 2 K at 2.89–2.97 Å
O ×2 at 0.9994 0.7826 0.4649; neighbours 2 Nb at 1.90–2.04 Å, 2 K at 2.77–2.83 Å
Volume 309.0 Å³ per formula unit, formation energy -2.971 eV/atom

Relaxed crystal structures (±0.05 eV/atom)

### PrH3S3O12
Space group P6_3 (No. 173), 38 atoms in the conventional cell
Cell: a = 9.299 Å, c = 5.843 Å
Pr ×2 at 0.6667 0.3333 0.2531
H ×6 at 0.2399 0.0801 0.1299
S ×6 at 0.2999 0.9039 0.2499
O ×6 at 0.8098 0.5659 0.9625
O ×6 at 0.2039 0.4577 0.0525
O ×6 at 0.1922 0.9899 0.2420
O ×6 at 0.4726 0.0301 0.2512
Volume 218.8 Å³ per formula unit, formation energy -1.805 eV/atom

### YbPtSb
Space group F-43m (No. 216), 12 atoms in the conventional cell
Cell: a = 6.467 Å
Yb ×4 at 0.0000 0.0000 0.5000
Sb ×4 at 0.0000 0.0000 0.0000
Pt ×4 at 0.2500 0.7500 0.7500
Volume 67.6 Å³ per formula unit, formation energy -1.063 eV/atom

### PrBrO
Space group P4/nmm (No. 129), 6 atoms in the conventional cell, origin choice 2
Cell: a = 4.041 Å, c = 7.389 Å
Pr ×2 at 0.2500 0.2500 0.1597
Br ×2 at 0.2500 0.2500 0.6395
O ×2 at 0.7500 0.2500 0.0000
Volume 60.3 Å³ per formula unit, formation energy -3.257 eV/atom

### Nb3Br8
Space group R-3m (No. 166), 66 atoms in the conventional cell
Cell: a = 7.055 Å, c = 38.760 Å
Nb ×18 at 0.8644 0.1356 0.5847
Br ×6 at 0.0000 0.0000 0.6352
Br ×6 at 0.3333 0.6667 0.4515
Br ×18 at 0.4967 0.5033 0.6215
Br ×18 at 0.8334 0.6667 0.4602
Volume 278.4 Å³ per formula unit, formation energy -1.085 eV/atom

### Cs2NaSbF6
Space group Fm-3m (No. 225), 40 atoms in the conventional cell
Cell: a = 9.020 Å
Cs ×8 at 0.2500 0.2500 0.2500
Na ×4 at 0.0000 0.5000 0.5000
Sb ×4 at 0.0000 0.0000 0.5000
F ×24 at 0.7430 0.5000 0.5000
Volume 183.5 Å³ per formula unit, formation energy -2.772 eV/atom

### Mg5Si9
Space group P1 (No. 1), 28 atoms in the conventional cell
Cell: a = 6.250 Å, b = 7.138 Å, c = 13.109 Å, α = 102.84 °, β = 90.57 °, γ = 115.96 °
Mg ×1 at 0.9399 0.5857 0.3127
Mg ×1 at 0.9428 0.1769 0.6070
Mg ×1 at 0.5109 0.8808 0.4565
Mg ×1 at 0.5180 0.2945 0.5963
Mg ×1 at 0.4467 0.4084 0.3916
Mg ×1 at 0.9579 0.7361 0.5597
Mg ×1 at 0.8279 0.2645 0.8737
Mg ×1 at 0.8629 0.6607 0.0965
Mg ×1 at 0.2537 0.8808 0.8889
Mg ×1 at 0.4139 0.9873 0.2535
Si ×1 at 0.7111 0.6409 0.8671
Si ×1 at 0.2101 0.5237 0.1724
Si ×1 at 0.4990 0.9508 0.6800
Si ×1 at 0.9263 0.0646 0.3148
Si ×1 at 0.8300 0.8867 0.7439
Si ×1 at 0.1428 0.1613 0.1637
Si ×1 at 0.2990 0.5207 0.7500
Si ×1 at 0.5176 0.2436 0.0860
Si ×1 at 0.2410 0.1455 0.7549
Si ×1 at 0.1635 0.0084 0.4369
Si ×1 at 0.5456 0.9199 0.0573
Si ×1 at 0.9078 0.9956 0.9889
Si ×1 at 0.9221 0.5535 0.7312
Si ×1 at 0.6026 0.6973 0.2685
Si ×1 at 0.2251 0.5638 0.9995
Si ×1 at 0.4179 0.3457 0.9336
Si ×1 at 0.8653 0.3342 0.4458
Si ×1 at 0.2988 0.5683 0.5694
Volume 254.4 Å³ per formula unit, formation energy 0.178 eV/atom

### TmRu4B4
Space group I4_1/acd (No. 142), 72 atoms in the conventional cell, origin choice 2
Cell: a = 7.394 Å, c = 14.964 Å
Tm ×8 at 0.0000 0.2500 0.1250
B ×32 at 0.8324 0.3895 0.9563
Ru ×32 at 0.8847 0.6001 0.0633
Volume 102.3 Å³ per formula unit, formation energy -0.464 eV/atom

### MgNi4O4F8
Space group P1 (No. 1), 17 atoms in the conventional cell
Cell: a = 3.931 Å, b = 7.649 Å, c = 7.738 Å, α = 117.07 °, β = 90.48 °, γ = 90.94 °
Mg ×1 at 0.4209 0.0204 0.7036
Ni ×1 at 0.7872 0.3442 0.6708
Ni ×1 at 0.6949 0.3267 0.1750
Ni ×1 at 0.2912 0.6803 0.8300
Ni ×1 at 0.2052 0.6731 0.3126
O ×1 at 0.3775 0.9671 0.9386
O ×1 at 0.1468 0.9629 0.4348
O ×1 at 0.9471 0.0365 0.5944
O ×1 at 0.5920 0.0431 0.0882
F ×1 at 0.6705 0.2607 0.8830
F ×1 at 0.7674 0.3297 0.4224
F ×1 at 0.2824 0.3775 0.6906
F ×1 at 0.2013 0.3796 0.1841
F ×1 at 0.7871 0.6351 0.7973
F ×1 at 0.7144 0.6293 0.3008
F ×1 at 0.2925 0.7392 0.5920
F ×1 at 0.2383 0.6696 0.0693
Volume 207.2 Å³ per formula unit, formation energy -1.734 eV/atom